## Crystal structures (computed, ±3 kJ/mol per atom)

LiSn2P3O12
Space group R-3c (No. 167), 108 atoms in the conventional cell
Cell: a = 8.624 Å, c = 21.249 Å
Li ×6; neighbours 6 O at 2.27 Å
Sn ×12; neighbours 6 O at 1.99–2.03 Å
P ×18; neighbours 4 O at 1.52–1.53 Å
O ×36; neighbours 1 P at 1.52 Å, 1 Sn at 1.99 Å
O ×36; neighbours 1 P at 1.53 Å, 1 Sn at 2.03 Å, 1 Li at 2.27 Å
Volume 228.1 Å³ per formula unit, formation energy -4143 kJ/mol
Same arrangement of atoms: NaZr2As3O12, LiTi2P3O12, NaHf2P3O12, LiMn2P3O12

LiSnPO4
Space group Pnma (No. 62), 28 atoms in the conventional cell
Cell: a = 7.073 Å, b = 5.346 Å, c = 10.101 Å
Li ×4; neighbours 3 O at 1.84–1.93 Å
Sn ×4; neighbours 5 O at 2.10–2.80 Å
P ×4; neighbours 4 O at 1.51–1.56 Å
O ×4; neighbours 1 P at 1.51 Å, 1 Sn at 2.10 Å
O ×4; neighbours 1 P at 1.53 Å, 1 Li at 1.84 Å, 2 Sn at 2.80 Å
O ×8; neighbours 1 P at 1.56 Å, 1 Li at 1.93 Å, 1 Sn at 2.22 Å
Volume 95.5 Å³ per formula unit, formation energy -1523 kJ/mol

LiSnP4O12
Space group P2_1 (No. 4), 36 atoms in the conventional cell
Cell: a = 5.263 Å, b = 13.808 Å, c = 7.172 Å, β = 95.87 °
Li ×2; neighbours 3 O at 1.81–1.92 Å
Sn ×2; neighbours 6 O at 2.08–2.48 Å
P ×2; neighbours 4 O at 1.49–1.57 Å
P ×2; neighbours 4 O at 1.48–1.57 Å
P ×2; neighbours 4 O at 1.46–1.62 Å
P ×2; neighbours 4 O at 1.46–1.61 Å
O ×2; neighbours 2 P at 1.59 Å
O ×2; neighbours 2 P at 1.57–1.62 Å
O ×2; neighbours 2 P at 1.57–1.61 Å
O ×2; neighbours 1 P at 1.46 Å, 1 Li at 1.81 Å
O ×2; neighbours 2 P at 1.57 Å
O ×2; neighbours 1 P at 1.51 Å, 1 Sn at 2.08 Å
O ×2; neighbours 1 P at 1.48 Å, 1 Li at 1.92 Å, 1 Sn at 2.48 Å
O ×2; neighbours 1 P at 1.49 Å, 1 Sn at 2.30 Å
O ×2; neighbours 1 P at 1.50 Å, 1 Sn at 2.12 Å
O ×2; neighbours 1 P at 1.50 Å, 1 Sn at 2.09 Å
O ×2; neighbours 1 P at 1.50 Å, 1 Sn at 2.22 Å
O ×2; neighbours 1 P at 1.46 Å, 1 Li at 1.82 Å
Volume 259.3 Å³ per formula unit, formation energy -3948 kJ/mol